Relaxed crystal structures (computed, ±0.03 eV per atom)

### Nd2SmS4
Space group I-42d (No. 122), 28 atoms in the conventional cell
Cell: a = 8.487 Å, c = 8.464 Å
Nd ×8 at 0.8729 0.2500 0.1250
Sm ×4 at 0.5000 0.5000 0.0000
S ×16 at 0.5752 0.3256 0.3027
Volume 152.4 Å³ per formula unit, formation energy −17.13 eV per formula unit

---

### SrNd2S4
Space group I-42d (No. 122), 28 atoms in the conventional cell
Cell: a = 8.586 Å, c = 8.563 Å
Sr ×4 at 0.0000 0.5000 0.7500
Nd ×8 at 0.8724 0.2500 0.1250
S ×16 at 0.5759 0.1728 0.9414
Volume 157.8 Å³ per formula unit, formation energy −17.08 eV per formula unit

---

### SrNd5S8
Space group I-4 (No. 82), 28 atoms in the conventional cell
Cell: a = 8.522 Å, c = 8.510 Å
Sr ×2 at 0.0000 0.0000 0.0000
Nd ×8 at 0.6261 0.7510 0.8731
Nd ×2 at 0.0000 0.5000 0.7500
S ×8 at 0.9253 0.8215 0.6936
S ×8 at 0.3299 0.9238 0.9491
Volume 309.0 Å³ per formula unit, formation energy −34.16 eV per formula unit

---

### TlNdS2
Space group R-3m (No. 166), 12 atoms in the conventional cell
Cell: a = 4.121 Å, c = 22.120 Å
Nd ×3 at 0.6667 0.3333 0.3333
Tl ×3 at 0.0000 0.0000 0.5000
S ×6 at 0.3333 0.6667 0.4016
Volume 108.4 Å³ per formula unit, formation energy −6.53 eV per formula unit


Relaxed crystal structures (±1.2 kcal/mol per atom)

### NdTmS3
Space group P2_1/m (No. 11), 40 atoms in the conventional cell
Cell: a = 10.861 Å, b = 3.911 Å, c = 21.259 Å, β = 101.37 °
Nd ×2 at 0.1952 0.7500 0.2670
Nd ×2 at 0.5885 0.7500 0.3629
Nd ×2 at 0.8064 0.7500 0.2330
Nd ×2 at 0.7010 0.7500 0.0379
Tm ×2 at 0.9462 0.7500 0.9163
Tm ×2 at 0.5320 0.7500 0.8519
Tm ×2 at 0.6795 0.7500 0.5455
Tm ×2 at 0.0240 0.7500 0.5889
S ×2 at 0.4155 0.7500 0.5379
S ×2 at 0.2950 0.7500 0.8649
S ×2 at 0.7555 0.7500 0.8220
S ×2 at 0.8614 0.7500 0.4643
S ×2 at 0.9958 0.7500 0.7207
S ×2 at 0.2506 0.7500 0.6743
S ×2 at 0.6260 0.7500 0.6639
S ×2 at 0.1450 0.7500 0.0138
S ×2 at 0.4422 0.7500 0.0546
S ×2 at 0.5362 0.7500 0.2294
S ×2 at 0.9517 0.7500 0.1350
S ×2 at 0.1568 0.7500 0.4003
Volume 110.7 Å³ per formula unit, formation energy -278 kcal/mol

### NdTm3S6
Space group P2_1/m (No. 11), 20 atoms in the conventional cell
Cell: a = 10.880 Å, b = 3.926 Å, c = 11.173 Å, β = 108.59 °
Nd ×2 at 0.9506 0.2500 0.8056
Tm ×2 at 0.5599 0.2500 0.6679
Tm ×2 at 0.3184 0.2500 0.9969
Tm ×2 at 0.8384 0.2500 0.4140
S ×2 at 0.5219 0.2500 0.8885
S ×2 at 0.0824 0.2500 0.4060
S ×2 at 0.6049 0.2500 0.4412
S ×2 at 0.2643 0.2500 0.2268
S ×2 at 0.8821 0.2500 0.0368
S ×2 at 0.1953 0.2500 0.7482
Volume 226.2 Å³ per formula unit, formation energy -553 kcal/mol

### NdU2S5
Space group Pna2_1 (No. 33), 32 atoms in the conventional cell
Cell: a = 11.744 Å, b = 7.397 Å, c = 8.042 Å
Nd ×4 at 0.3230 0.0258 0.4996
U ×4 at 0.4923 0.5729 0.2497
U ×4 at 0.8228 0.4754 0.0008
S ×4 at 0.5980 0.3361 0.0417
S ×4 at 0.0964 0.1678 0.4573
S ×4 at 0.7168 0.6962 0.2502
S ×4 at 0.3129 0.3299 0.2500
S ×4 at 0.4992 0.9583 0.2506
Volume 174.7 Å³ per formula unit, formation energy -384 kcal/mol

### Nd10US16
Space group P-4 (No. 81), 27 atoms in the conventional cell
Cell: a = 8.469 Å, c = 8.437 Å
Nd ×4 at 0.7431 0.6225 0.1407
Nd ×2 at 0.5000 0.0000 0.2440
Nd ×4 at 0.2577 0.1340 0.6185
U ×1 at 0.0000 0.0000 0.0000
S ×4 at 0.6832 0.5789 0.8163
S ×4 at 0.5792 0.1695 0.5423
S ×4 at 0.6772 0.9321 0.9443
S ×4 at 0.1741 0.0721 0.2982
Volume 605.1 Å³ per formula unit, formation energy -1479 kcal/mol

### NdY3S6
Space group P2_1/m (No. 11), 20 atoms in the conventional cell
Cell: a = 10.978 Å, b = 3.954 Å, c = 11.257 Å, β = 108.65 °
Nd ×2 at 0.0480 0.7500 0.1934
Y ×2 at 0.6808 0.7500 0.0020
Y ×2 at 0.4384 0.7500 0.3321
Y ×2 at 0.1611 0.7500 0.5856
S ×2 at 0.4794 0.7500 0.1126
S ×2 at 0.8067 0.7500 0.2509
S ×2 at 0.3956 0.7500 0.5598
S ×2 at 0.9173 0.7500 0.5957
S ×2 at 0.7389 0.7500 0.7738
S ×2 at 0.1160 0.7500 0.9633
Volume 231.5 Å³ per formula unit, formation energy -563 kcal/mol

### Nd2Sb
Space group I4/mmm (No. 139), 12 atoms in the conventional cell
Cell: a = 4.475 Å, c = 17.519 Å
Nd ×4 at 0.5000 0.5000 0.6794
Nd ×4 at 0.0000 0.5000 0.0000
Sb ×4 at 0.0000 0.0000 0.6376
Volume 87.7 Å³ per formula unit, formation energy -73 kcal/mol

### Nd5Sb3
Space group P6_3/mcm (No. 193), 16 atoms in the conventional cell
Cell: a = 9.204 Å, c = 6.396 Å
Nd ×4 at 0.6667 0.3333 0.0000
Nd ×6 at 0.7498 0.7498 0.7500
Sb ×6 at 0.3871 0.3871 0.7500
Volume 234.6 Å³ per formula unit, formation energy -215 kcal/mol

### NdSbSe
Space group P4/nmm (No. 129), 6 atoms in the conventional cell, origin choice 2
Cell: a = 4.164 Å, c = 8.940 Å
Nd ×2 at 0.7500 0.7500 0.7042
Sb ×2 at 0.2500 0.7500 0.0000
Se ×2 at 0.7500 0.7500 0.3705
Volume 77.5 Å³ per formula unit, formation energy -114 kcal/mol